## K3MgNbO8 polymorphs (calculated, ±2 kcal/mol)

1) P1, 202.9 Å³ per formula unit, energy above the lowest 20.9 kcal/mol
   K: 6 to 8 O at 2.56–3.45 Å
   Mg: 6 O at 2.03–2.11 Å
   Nb: 8 O at 1.97–2.21 Å
   O: 0 to 1 O at 1.48 Å, 0 to 1 Mg at 2.03–2.11 Å, 1 Nb at 1.97–2.21 Å, 2 to 3 K at 2.56–3.45 Å
2) P1, 208.1 Å³ per formula unit, energy above the lowest 0.0 kcal/mol
   K: 8 O at 2.56–3.38 Å
   Mg: 5 O at 1.94–2.09 Å
   Nb: 7 O at 1.89–2.17 Å
   O: 0 to 1 Nb at 1.89–2.17 Å, 0 to 1 Mg at 1.94–2.09 Å, 2 to 4 K at 2.56–3.38 Å, 0 to 1 O at 1.48–1.52 Å

* * *

## K3Mn polymorphs (±3 kJ/mol)

a) I4/mmm, 203.2 Å³ per formula unit, energy above the lowest 0.2 kJ/mol
   K: 8 K at 4.10–4.29 Å, 4 Mn at 4.10 Å
   K: 8 K at 4.10 Å, 4 Mn at 4.29 Å
   Mn: 12 K at 4.10–4.29 Å

b) I4/mcm, 212.6 Å³ per formula unit, energy above the lowest 2.6 kJ/mol
   K: 2 Mn at 3.91 Å, 9 K at 4.20–4.68 Å
   K: 4 Mn at 4.12 Å, 8 K at 4.31 Å
   Mn: 8 K at 3.91–4.12 Å

c) Fm-3m, 202.7 Å³ per formula unit, energy above the lowest 0.0 kJ/mol
   K: 10 K at 4.04–4.66 Å, 4 Mn at 4.04 Å
   K: 8 K at 4.04 Å
   Mn: 8 K at 4.04 Å

d) Pm-3m, 205.0 Å³ per formula unit, energy above the lowest 2.9 kJ/mol
   K: 8 K at 4.17 Å, 4 Mn at 4.17 Å
   Mn: 12 K at 4.17 Å

* * *

## K3Mo polymorphs

A) I4/mmm, 193.7 Å³ per formula unit, relative energy 0.1 kJ/mol
   K: 4 Mo at 4.01 Å, 8 K at 4.01–4.33 Å
   K: 8 K at 4.01 Å, 4 Mo at 4.33 Å
   Mo: 12 K at 4.01–4.33 Å

B) Fm-3m, 192.0 Å³ per formula unit, relative energy 0.0 kJ/mol
   K: 10 K at 3.97–4.58 Å, 4 Mo at 3.97 Å
   K: 8 K at 3.97 Å
   Mo: 8 K at 3.97 Å

C) Pm-3m, 197.6 Å³ per formula unit, relative energy 6.5 kJ/mol
   K: 8 K at 4.12 Å, 4 Mo at 4.12 Å
   Mo: 12 K at 4.12 Å

* * *

## K3MoCl6 polymorphs (±1.5 kcal/mol)

1) Fm-3m, 296.3 Å³ per formula unit, energy above the lowest 18.6 kcal/mol; a = 10.583 Å
   K: 6 to 12 Cl at 2.87–3.75 Å
   Mo: 6 Cl at 2.42 Å
   Cl: 1 Mo at 2.42 Å, 5 K at 2.87–3.75 Å

2) P2_1/c, 266.6 Å³ per formula unit, energy above the lowest 0.0 kcal/mol; a = 12.572 Å, b = 7.496 Å, c = 11.917 Å, β = 108.3 °
   K: 8 to 9 Cl at 2.98–3.71 Å
   Mo: 6 Cl at 2.43–2.47 Å
   Cl: 1 Mo at 2.43–2.47 Å, 4 to 5 K at 2.98–3.71 Å